Relaxed crystal structure (calculated, machine-learned potential, ±0.7 kcal/mol per atom)

### Zn3Co9O16
Space group R3m (No. 160), 84 atoms in the conventional cell
Cell: a = 5.704 Å, c = 28.141 Å
Zn ×3 at 0.3333 0.6667 0.9787; neighbours 6 O at 2.02–2.07 Å
Zn ×3 at 0.6667 0.3333 0.9568; neighbours 4 O at 1.92–2.02 Å
Zn ×3 at 0.6667 0.3333 0.8345; neighbours 4 O at 1.94–1.97 Å
Co ×9 at 0.1668 0.8332 0.8948; neighbours 6 O at 1.89–1.94 Å
Co ×3 at 0.3333 0.6667 0.6672; neighbours 4 O at 1.89–1.95 Å
Co ×3 at 0.3333 0.6667 0.7911; neighbours 4 O at 1.93 Å
Co ×9 at 0.8341 0.6683 0.7303; neighbours 6 O at 1.90 Å
Co ×3 at 0.0000 0.0000 0.8127; neighbours 6 O at 1.89 Å
O ×9 at 0.4868 0.5132 0.9311; neighbours 2 Co at 1.89 Å, 2 Zn at 1.92–2.02 Å
O ×3 at 0.3333 0.6667 0.8599; neighbours 4 Co at 1.92–1.94 Å
O ×9 at 0.8531 0.7062 0.8558; neighbours 3 Co at 1.89–1.91 Å, 1 Zn at 1.94 Å
O ×9 at 0.5091 0.4909 0.6937; neighbours 3 Co at 1.89–1.91 Å, 1 Zn at 2.07 Å
O ×3 at 0.6667 0.3333 0.7645; neighbours 3 Co at 1.91 Å, 1 Zn at 1.97 Å
O ×3 at 0.0000 0.0000 0.9312; neighbours 4 Co at 1.94 Å
O ×9 at 0.7045 0.8523 0.7692; neighbours 4 Co at 1.90–1.93 Å
O ×3 at 0.0000 0.0000 0.6951; neighbours 3 Co at 1.91 Å, 1 Zn at 2.02 Å
Volume 264.3 Å³ per formula unit, formation energy −928 kcal/mol
Same arrangement of atoms: Co9Cu3O16